## Relaxed crystal structures (computed, machine-learned potential, ±3 kJ/mol per atom)

### MnGaO3
Space group Cmcm (No. 63), 20 atoms in the conventional cell
Cell: a = 3.011 Å, b = 5.803 Å, c = 11.861 Å
Mn ×4 at 0.5000 0.0000 0.0000
Ga ×4 at 0.0000 0.1254 0.7500
O ×4 at 0.5000 0.0547 0.2500
O ×8 at 0.0000 0.1362 0.5823
Volume 51.8 Å³ per formula unit, formation energy -1017 kJ/mol

### SrNb5Se8
Space group C2/m (No. 12), 28 atoms in the conventional cell
Cell: a = 18.176 Å, b = 3.502 Å, c = 9.234 Å, β = 104.12 °
Sr ×2 at 0.5000 0.0000 0.5000
Nb ×2 at 0.0000 0.0000 0.0000
Nb ×4 at 0.1405 0.5000 0.9862
Nb ×4 at 0.2126 0.5000 0.3733
Se ×4 at 0.4269 0.0000 0.8074
Se ×4 at 0.4217 0.5000 0.2068
Se ×4 at 0.3541 0.5000 0.4979
Se ×4 at 0.2594 0.5000 0.8414
Volume 285.0 Å³ per formula unit, formation energy -1540 kJ/mol